Relaxed crystal structures (computed, machine-learned potential, ±1.5 kcal/mol per atom)

VPd3
Space group P6_3/mmc (No. 194), 8 atoms in the conventional cell
Cell: a = 5.422 Å, c = 4.443 Å
V ×2 at 0.3333 0.6667 0.7500; neighbours 12 Pd at 2.71 Å
Pd ×6 at 0.1689 0.3378 0.2500; neighbours 8 Pd at 2.67–2.75 Å, 4 V at 2.71 Å
Volume 56.5 Å³ per formula unit, formation energy -28 kcal/mol
Same arrangement of atoms: LiCu3, Sm3Er, CaSm3, Ca3Tb

PaIn3
Space group Pm-3m (No. 221), 4 atoms in the conventional cell
Cell: a = 4.584 Å
Pa ×1 at 0.0000 0.0000 0.0000; neighbours 12 In at 3.24 Å, 6 Pa at 4.58 Å
In ×3 at 0.0000 0.5000 0.5000; neighbours 8 In at 3.24 Å, 4 Pa at 3.24 Å
Volume 96.3 Å³ per formula unit, formation energy -31 kcal/mol
Same arrangement of atoms: TbTl3, UGa3, Mg3Y, ZrPd3


Relaxed crystal structures (±0.05 eV/atom)

Cu8GeSe6
Space group P6_3cm (No. 185), 90 atoms in the conventional cell
Cell: a = 12.552 Å, c = 11.724 Å
Cu ×12 at 0.1989 0.3566 0.5571; neighbours 4 Se at 2.42–3.06 Å
Cu ×12 at 0.6378 0.5078 0.4325; neighbours 4 Se at 2.43–2.98 Å
Cu ×6 at 0.0000 0.5488 0.2590; neighbours 4 Se at 2.44–2.53 Å
Cu ×12 at 0.6664 0.8620 0.3318; neighbours 3 Se at 2.36–2.50 Å
Cu ×6 at 0.1856 0.1856 0.9575; neighbours 3 Se at 2.39–2.47 Å
Ge ×4 at 0.3333 0.6667 0.1768; neighbours 4 Se at 2.33 Å
Ge ×2 at 0.0000 0.0000 0.2008; neighbours 4 Se at 2.33 Å
Se ×6 at 0.0000 0.3445 0.5755; neighbours 6 Cu at 2.43–2.53 Å
Se ×6 at 0.6361 0.6361 0.9448; neighbours 7 Cu at 2.36–2.98 Å
Se ×6 at 0.1809 0.1809 0.7470; neighbours 1 Ge at 2.33 Å, 5 Cu at 2.45–3.06 Å
Se ×4 at 0.6667 0.3333 0.4780; neighbours 1 Ge at 2.33 Å, 3 Cu at 2.45 Å
Se ×12 at 0.5157 0.6723 0.2267; neighbours 1 Ge at 2.33 Å, 4 Cu at 2.44–2.56 Å
Se ×2 at 0.0000 0.0000 0.0023; neighbours 1 Ge at 2.33 Å, 3 Cu at 2.39 Å
Volume 266.6 Å³ per formula unit, formation energy -0.273 eV/atom

PbMnN2
Space group Pc (No. 7), 16 atoms in the conventional cell
Cell: a = 5.291 Å, b = 5.933 Å, c = 9.242 Å, β = 123.87 °
Mn ×2 at 0.1328 0.2714 0.1242; neighbours 4 N at 1.96–2.02 Å
Mn ×2 at 0.3856 0.2279 0.8755; neighbours 4 N at 1.73–1.83 Å
Pb ×2 at 0.6169 0.3367 0.6208; neighbours 5 N at 2.36–3.15 Å
Pb ×2 at 0.8769 0.1582 0.3722; neighbours 3 N at 2.34–2.41 Å
N ×2 at 0.7278 0.2731 0.0933; neighbours 2 Mn at 1.83–2.00 Å, 2 Pb at 2.34–2.44 Å
N ×2 at 0.0603 0.2191 0.8879; neighbours 2 Mn at 1.79–2.02 Å, 2 Pb at 2.37–2.41 Å
N ×2 at 0.3600 0.4566 0.7500; neighbours 2 Mn at 1.74–1.96 Å, 2 Pb at 2.36–3.15 Å
N ×2 at 0.3956 0.0163 0.2760; neighbours 2 Mn at 1.73–2.00 Å, 2 Pb at 2.34–3.11 Å
Volume 60.2 Å³ per formula unit, formation energy 0.328 eV/atom

Ca2HgSn
Space group Fm-3m (No. 225), 16 atoms in the conventional cell
Cell: a = 7.585 Å
Ca ×8 at 0.7500 0.7500 0.2500; neighbours 4 Hg at 3.28 Å, 4 Sn at 3.28 Å, 6 Ca at 3.79 Å
Sn ×4 at 0.5000 0.5000 0.5000; neighbours 8 Ca at 3.28 Å
Hg ×4 at 0.5000 0.0000 0.5000; neighbours 8 Ca at 3.28 Å
Volume 109.1 Å³ per formula unit, formation energy -0.697 eV/atom

HfNbN2
Space group R-3m (No. 166), 12 atoms in the conventional cell
Cell: a = 3.157 Å, c = 15.407 Å
Hf ×3 at 0.3333 0.6667 0.6667; neighbours 6 N at 2.21 Å
Nb ×3 at 0.6667 0.3333 0.8333; neighbours 6 N at 2.25 Å
N ×6 at 0.3333 0.6667 0.9192; neighbours 3 Hf at 2.21 Å, 3 Nb at 2.25 Å
Volume 44.3 Å³ per formula unit, formation energy -1.482 eV/atom